## Crystal structures (computed, machine-learned potential, ±0.05 eV/atom)

ZnTi4S8
Space group R-3m (No. 166), 39 atoms in the conventional cell
Cell: a = 6.779 Å, c = 18.091 Å
Ti ×9 at 0.6667 0.8333 0.3333; neighbours 6 S at 2.42–2.44 Å
Ti ×3 at 0.6667 0.3333 0.3333; neighbours 6 S at 2.44 Å
Zn ×3 at 0.0000 0.0000 0.5000; neighbours 6 S at 2.50 Å
S ×18 at 0.3330 0.1665 0.4138; neighbours 3 Ti at 2.44 Å, 1 Zn at 2.50 Å
S ×6 at 0.3333 0.6667 0.4120; neighbours 3 Ti at 2.42 Å
Volume 240.0 Å³ per formula unit, formation energy -1.362 eV/atom

---

TbNi12B6
Space group Cmc2_1 (No. 36), 76 atoms in the conventional cell
Cell: a = 9.503 Å, b = 7.338 Å, c = 10.932 Å
Tb ×4 at 0.5000 0.8333 0.0027; neighbours 6 B at 2.97–3.26 Å, 18 Ni at 3.01–3.37 Å
Ni ×8 at 0.6831 0.8141 0.5627; neighbours 4 B at 2.02–2.09 Å, 7 Ni at 2.46–2.53 Å, 2 Tb at 3.19–3.27 Å
Ni ×8 at 0.6942 0.5361 0.4319; neighbours 4 B at 2.02–2.08 Å, 7 Ni at 2.46–2.65 Å, 2 Tb at 3.16–3.37 Å
Ni ×4 at 0.5000 0.4352 0.0812; neighbours 3 B at 2.10–2.17 Å, 9 Ni at 2.47–2.58 Å, 1 Tb at 3.04 Å
Ni ×8 at 0.3688 0.3425 0.7235; neighbours 3 B at 2.06–2.13 Å, 9 Ni at 2.43–2.62 Å, 1 Tb at 3.01 Å
Ni ×4 at 0.5000 0.2187 0.9014; neighbours 3 B at 1.99–2.07 Å, 9 Ni at 2.48–2.60 Å, 1 Tb at 3.04 Å
Ni ×8 at 0.1316 0.5127 0.7458; neighbours 3 B at 2.03–2.09 Å, 8 Ni at 2.43–2.65 Å, 2 Tb at 3.15–3.34 Å
Ni ×8 at 0.3694 0.6746 0.7659; neighbours 4 B at 1.97–2.08 Å, 8 Ni at 2.46–2.62 Å, 1 Tb at 3.10 Å
B ×8 at 0.2072 0.6946 0.8779; neighbours 7 Ni at 1.97–2.13 Å, 1 Tb at 3.26 Å
B ×8 at 0.2831 0.5438 0.6152; neighbours 7 Ni at 2.02–2.10 Å, 1 Tb at 3.09 Å
B ×4 at 0.5000 0.5118 0.3455; neighbours 7 Ni at 2.04–2.12 Å, 1 Tb at 3.06 Å
B ×4 at 0.5000 0.1636 0.1605; neighbours 7 Ni at 2.03–2.17 Å, 1 Tb at 2.97 Å
Volume 190.6 Å³ per formula unit, formation energy -0.369 eV/atom

---

CsHgPrSe3
Space group Cmcm (No. 63), 24 atoms in the conventional cell
Cell: a = 4.320 Å, b = 15.694 Å, c = 11.199 Å
Cs ×4 at 0.0000 0.2441 0.7500; neighbours 8 Se at 3.57–3.83 Å
Pr ×4 at 0.5000 0.0000 0.5000; neighbours 6 Se at 2.97 Å
Hg ×4 at 0.0000 0.0435 0.2500; neighbours 4 Se at 2.60–2.73 Å
Se ×4 at 0.0000 0.4369 0.2500; neighbours 2 Hg at 2.73 Å, 2 Pr at 2.97 Å, 2 Cs at 3.57 Å
Se ×8 at 0.5000 0.3749 0.5482; neighbours 1 Hg at 2.60 Å, 2 Pr at 2.97 Å, 3 Cs at 3.74–3.83 Å
Volume 189.8 Å³ per formula unit, formation energy -1.472 eV/atom

---

ZnEu2PtO6
Space group P2_1/c (No. 14), 20 atoms in the conventional cell
Cell: a = 5.369 Å, b = 5.746 Å, c = 9.336 Å, β = 124.89 °
Eu ×4 at 0.7303 0.9265 0.7505; neighbours 9 O at 2.28–3.25 Å
Zn ×2 at 0.0000 0.5000 0.0000; neighbours 6 O at 2.04–2.11 Å
Pt ×2 at 0.5000 0.5000 0.5000; neighbours 6 O at 2.01–2.02 Å
O ×4 at 0.8611 0.5420 0.7473; neighbours 1 Pt at 2.01 Å, 1 Zn at 2.04 Å, 3 Eu at 2.28–3.25 Å
O ×4 at 0.3769 0.2003 0.5576; neighbours 1 Pt at 2.02 Å, 1 Zn at 2.11 Å, 3 Eu at 2.33–2.69 Å
O ×4 at 0.2471 0.6896 0.5549; neighbours 1 Pt at 2.02 Å, 1 Zn at 2.10 Å, 3 Eu at 2.31–2.68 Å
Volume 118.1 Å³ per formula unit, formation energy -2.322 eV/atom

---

CsNaMoH2O4
Space group P2_1/c (No. 14), 36 atoms in the conventional cell
Cell: a = 6.692 Å, b = 11.221 Å, c = 10.652 Å, β = 128.88 °
Cs ×4 at 0.2968 0.8786 0.5475; neighbours 8 O at 3.05–3.36 Å, 4 H at 3.39 Å
Na ×4 at 0.9237 0.0862 0.1732; neighbours 4 O at 2.23–2.26 Å
Mo ×4 at 0.7572 0.7925 0.0080; neighbours 4 O at 1.76 Å
H ×4 at 0.6391 0.4088 0.3351; neighbours 2 Cs at 3.39 Å
H ×4 at 0.4722 0.5907 0.6642; neighbours 2 Cs at 3.39 Å
O ×4 at 0.8554 0.8223 0.8914; neighbours 1 Mo at 1.76 Å, 1 Na at 2.23 Å, 2 Cs at 3.23–3.26 Å
O ×4 at 0.5749 0.1790 0.1100; neighbours 1 Mo at 1.77 Å, 1 Na at 2.24 Å, 2 Cs at 3.22–3.25 Å
O ×4 at 0.1866 0.1395 0.4365; neighbours 1 Mo at 1.78 Å, 1 Na at 2.26 Å, 3 Cs at 3.07–3.36 Å
O ×4 at 0.9268 0.8853 0.1796; neighbours 1 Mo at 1.76 Å, 1 Na at 2.25 Å, 1 Cs at 3.05 Å
Volume 155.6 Å³ per formula unit, formation energy -1.710 eV/atom

---

H4PNO3
Space group P2_1/c (No. 14), 144 atoms in the conventional cell
Cell: a = 22.538 Å, b = 4.582 Å, c = 14.215 Å, β = 108.15 °
P ×4 at 0.8896 0.1845 0.5326; neighbours 4 O at 1.48–1.61 Å
P ×4 at 0.8482 0.6830 0.6229; neighbours 4 O at 1.47–1.61 Å
P ×4 at 0.6524 0.2824 0.2737; neighbours 4 O at 1.47–1.61 Å
P ×4 at 0.6107 0.7173 0.6430; neighbours 4 O at 1.48–1.61 Å
H ×4 at 0.9332 0.2846 0.3573; neighbours 1 N at 1.03 Å
H ×4 at 0.9957 0.4796 0.3526; neighbours 1 N at 1.03 Å
H ×4 at 0.9971 0.1129 0.3497; neighbours 1 N at 1.03 Å
H ×4 at 0.9529 0.3004 0.2524; neighbours 1 N at 1.02 Å
H ×4 at 0.5470 0.7716 0.2987; neighbours 1 N at 1.02 Å
H ×4 at 0.5040 0.5820 0.3540; neighbours 1 N at 1.03 Å
H ×4 at 0.5665 0.7703 0.4230; neighbours 1 N at 1.03 Å
H ×4 at 0.5027 0.9489 0.3544; neighbours 1 N at 1.03 Å
H ×4 at 0.6657 0.1558 0.5335; neighbours 1 N at 1.02 Å
H ×4 at 0.7405 0.0678 0.5736; neighbours 1 N at 1.03 Å
H ×4 at 0.7202 0.4231 0.5664; neighbours 1 N at 1.02 Å
H ×4 at 0.7115 0.2274 0.4632; neighbours 1 N at 1.03 Å
H ×4 at 0.7896 0.7786 0.7524; neighbours 1 N at 1.03 Å
H ×4 at 0.7681 0.6013 0.8392; neighbours 1 N at 1.03 Å
H ×4 at 0.7713 0.9692 0.8403; neighbours 1 N at 1.03 Å
H ×4 at 0.8370 0.7761 0.8697; neighbours 1 N at 1.02 Å
N ×4 at 0.9696 0.2950 0.3279; neighbours 4 H at 1.02 Å
N ×4 at 0.5302 0.7677 0.3576; neighbours 4 H at 1.02 Å
N ×4 at 0.7091 0.2223 0.5345; neighbours 4 H at 1.02 Å
N ×4 at 0.7917 0.7809 0.8261; neighbours 4 H at 1.02–1.03 Å
O ×4 at 0.8794 0.2585 0.4276; neighbours 1 P at 1.48 Å
O ×4 at 0.9531 0.2026 0.6061; neighbours 1 P at 1.49 Å
O ×4 at 0.8416 0.3649 0.5739; neighbours 2 P at 1.60 Å
O ×4 at 0.9013 0.7062 0.7143; neighbours 1 P at 1.47 Å
O ×4 at 0.7838 0.7518 0.6258; neighbours 1 P at 1.50 Å
O ×4 at 0.8608 0.8649 0.5337; neighbours 2 P at 1.60 Å
O ×4 at 0.7169 0.2160 0.3405; neighbours 1 P at 1.50 Å
O ×4 at 0.5992 0.2597 0.3123; neighbours 1 P at 1.47 Å
O ×4 at 0.6589 0.8995 0.7309; neighbours 2 P at 1.60 Å
O ×4 at 0.6201 0.7935 0.5475; neighbours 1 P at 1.48 Å
O ×4 at 0.5474 0.7326 0.6543; neighbours 1 P at 1.49 Å
O ×4 at 0.6402 0.1005 0.1722; neighbours 2 P at 1.60 Å
Volume 87.2 Å³ per formula unit, formation energy -1.359 eV/atom

---

BaCuYWO5
Space group P4mm (No. 99), 9 atoms in the conventional cell
Cell: a = 3.941 Å, c = 7.547 Å
Ba ×1 at 0.0000 0.0000 0.9901; neighbours 12 O at 2.82–3.17 Å
Y ×1 at 0.0000 0.0000 0.4410; neighbours 8 O at 2.32–2.58 Å
Cu ×1 at 0.5000 0.5000 0.2715; neighbours 4 O at 1.97 Å
W ×1 at 0.5000 0.5000 0.6723; neighbours 5 O at 1.97 Å
O ×2 at 0.0000 0.5000 0.6619; neighbours 2 W at 1.97 Å, 2 Y at 2.58 Å, 2 Ba at 3.17 Å
O ×2 at 0.0000 0.5000 0.2780; neighbours 2 Cu at 1.97 Å, 2 Y at 2.32 Å, 2 Ba at 2.93 Å
O ×1 at 0.5000 0.5000 0.9334; neighbours 1 W at 1.97 Å, 4 Ba at 2.82 Å
Volume 117.2 Å³ per formula unit, formation energy -2.349 eV/atom

---

TiH2O2
Space group Pnnm (No. 58), 10 atoms in the conventional cell
Cell: a = 4.964 Å, b = 5.439 Å, c = 3.234 Å
Ti ×2 at 0.5000 0.5000 0.5000; neighbours 6 O at 2.19–2.28 Å
H ×4 at 0.0164 0.3394 0.5000; neighbours 1 O at 0.97 Å
O ×4 at 0.8574 0.2371 0.5000; neighbours 1 H at 0.97 Å, 3 Ti at 2.19–2.28 Å
Volume 43.7 Å³ per formula unit, formation energy -1.522 eV/atom

* * *

## Crystal structures (±3 kJ/mol per atom)

### DyFe3B4O12
Space group P3_121 (No. 152), 60 atoms in the conventional cell
Cell: a = 9.497 Å, c = 7.514 Å
Dy ×3 at 0.3356 0.3356 0.0000; neighbours 10 O at 2.31–3.15 Å
Fe ×3 at 0.8850 0.8850 0.0000; neighbours 6 O at 1.96–2.03 Å
Fe ×6 at 0.7878 0.3367 0.9874; neighbours 6 O at 1.96–2.06 Å
B ×3 at 0.3317 0.3317 0.5000; neighbours 3 O at 1.37 Å
B ×6 at 0.5518 0.6775 0.1832; neighbours 3 O at 1.36 Å
B ×3 at 0.7777 0.7777 0.5000; neighbours 3 O at 1.37 Å
O ×3 at 0.9218 0.9218 0.5000; neighbours 1 B at 1.37 Å, 2 Fe at 2.03 Å, 2 Dy at 3.15 Å
O ×6 at 0.4201 0.6984 0.2107; neighbours 1 B at 1.38 Å, 2 Fe at 2.04–2.06 Å, 1 Dy at 2.79 Å
O ×6 at 0.8783 0.1819 0.5109; neighbours 1 B at 1.37 Å, 1 Fe at 1.96 Å, 1 Dy at 2.32 Å
O ×6 at 0.8521 0.2152 0.1476; neighbours 1 B at 1.38 Å, 1 Fe at 1.96 Å, 1 Dy at 2.38 Å
O ×6 at 0.4752 0.3296 0.4899; neighbours 1 B at 1.38 Å, 2 Fe at 2.01 Å
O ×3 at 0.1874 0.1874 0.5000; neighbours 1 B at 1.37 Å, 2 Fe at 2.00 Å
O ×6 at 0.4745 0.0074 0.5196; neighbours 1 B at 1.36 Å, 1 Fe at 1.98 Å, 1 Dy at 2.31 Å
Volume 195.6 Å³ per formula unit, formation energy -4856 kJ/mol
Same arrangement of atoms: GdFe3B4O12, YFe3B4O12, HoFe3B4O12

---

### NiReO4
Space group C2/m (No. 12), 24 atoms in the conventional cell
Cell: a = 9.251 Å, b = 5.761 Å, c = 4.644 Å, β = 92.28 °
Re ×4 at 0.0000 0.7292 0.5000; neighbours 6 O at 1.82–1.98 Å, 1 Re at 2.64 Å
Ni ×4 at 0.2623 0.5000 0.9909; neighbours 6 O at 2.01 Å
O ×4 at 0.4090 0.5000 0.6838; neighbours 2 Re at 1.98 Å, 1 Ni at 2.01 Å
O ×4 at 0.8889 0.5000 0.7103; neighbours 2 Re at 1.96 Å, 1 Ni at 2.01 Å
O ×8 at 0.1403 0.2585 0.7854; neighbours 1 Re at 1.82 Å, 2 Ni at 2.01 Å
Volume 61.8 Å³ per formula unit, formation energy -861 kJ/mol